Relaxed crystal structures (computed, from a machine-learned potential, ±4 kJ/mol per atom)

Rb2SiO3
Space group P2_1/c (No. 14), 72 atoms in the conventional cell
Cell: a = 6.484 Å, b = 13.147 Å, c = 16.255 Å, β = 107.67 °
Rb ×4 at 0.1113 0.3826 0.8618; neighbours 6 O at 2.84–3.38 Å
Rb ×4 at 0.5677 0.1484 0.0043; neighbours 8 O at 2.82–3.69 Å
Rb ×4 at 0.8746 0.3040 0.1959; neighbours 9 O at 2.76–3.76 Å
Rb ×4 at 0.6567 0.0086 0.2208; neighbours 7 O at 2.73–3.41 Å
Rb ×4 at 0.7217 0.0861 0.4695; neighbours 6 O at 2.70–3.62 Å
Rb ×4 at 0.0108 0.1137 0.9167; neighbours 6 O at 2.83–3.06 Å
Si ×4 at 0.7283 0.8460 0.3968; neighbours 4 O at 1.60–1.67 Å
Si ×4 at 0.8296 0.6236 0.3648; neighbours 4 O at 1.60–1.68 Å
Si ×4 at 0.5412 0.7536 0.2172; neighbours 4 O at 1.60–1.67 Å
O ×4 at 0.8950 0.9333 0.3894; neighbours 1 Si at 1.61 Å, 5 Rb at 2.81–2.90 Å
O ×4 at 0.6030 0.8643 0.4662; neighbours 1 Si at 1.60 Å, 5 Rb at 2.70–3.49 Å
O ×4 at 0.9419 0.0900 0.1449; neighbours 1 Si at 1.60 Å, 5 Rb at 2.73–3.38 Å
O ×4 at 0.7185 0.5470 0.4152; neighbours 1 Si at 1.60 Å, 5 Rb at 2.79–3.24 Å
O ×4 at 0.6901 0.8018 0.1646; neighbours 1 Si at 1.60 Å, 5 Rb at 2.82–3.04 Å
O ×4 at 0.6615 0.8524 0.7661; neighbours 2 Si at 1.67 Å, 3 Rb at 2.81–3.54 Å
O ×4 at 0.2944 0.7291 0.1648; neighbours 1 Si at 1.60 Å, 6 Rb at 2.86–3.53 Å
O ×4 at 0.5445 0.8289 0.3003; neighbours 2 Si at 1.67 Å, 3 Rb at 2.76–3.76 Å
O ×4 at 0.8656 0.7363 0.4156; neighbours 2 Si at 1.67 Å, 5 Rb at 2.96–3.69 Å
Volume 110.0 Å³ per formula unit, formation energy -1516 kJ/mol

---

Rb6Si10O23
Space group P-62m (No. 189), 39 atoms in the conventional cell
Cell: a = 9.498 Å, c = 8.158 Å
Rb ×3 at 0.2537 0.0000 0.5000; neighbours 11 O at 3.17–3.49 Å
Rb ×3 at 0.0000 0.2382 0.0000; neighbours 10 O at 2.92–3.70 Å
Si ×6 at 0.0000 0.6038 0.3020; neighbours 4 O at 1.56–1.65 Å
Si ×4 at 0.6667 0.3333 0.1966; neighbours 4 O at 1.60 Å
O ×2 at 0.3333 0.6667 0.0000; neighbours 2 Si at 1.60 Å, 3 Rb at 3.70 Å
O ×6 at 0.2488 0.2488 0.2178; neighbours 1 Si at 1.56 Å, 4 Rb at 2.92–3.32 Å
O ×3 at 0.3787 0.3787 0.5000; neighbours 2 Si at 1.62 Å, 3 Rb at 3.17–3.49 Å
O ×12 at 0.1499 0.5691 0.7378; neighbours 2 Si at 1.60–1.65 Å, 2 Rb at 3.24–3.46 Å
Volume 637.3 Å³ per formula unit, formation energy -11099 kJ/mol

---

Rb14Si10O17
Space group P2_1/c (No. 14), 164 atoms in the conventional cell
Cell: a = 14.455 Å, b = 7.851 Å, c = 32.359 Å, β = 103.50 °
Rb ×4 at 0.4473 0.0553 0.2421; neighbours 9 O at 2.89–3.74 Å
Rb ×4 at 0.2097 0.5941 0.7877; neighbours 9 O at 2.65–3.47 Å
Rb ×4 at 0.9381 0.6383 0.1373; neighbours 7 O at 2.71–3.62 Å, 1 Si at 3.81 Å
Rb ×4 at 0.3068 0.9690 0.1301; neighbours 6 O at 2.80–3.49 Å, 2 Si at 3.53–3.80 Å
Rb ×4 at 0.2882 0.8630 0.7162; neighbours 9 O at 2.70–3.59 Å
Rb ×4 at 0.5654 0.9022 0.3556; neighbours 7 O at 2.72–3.74 Å, 1 Si at 3.74 Å
Rb ×4 at 0.9484 0.9887 0.2420; neighbours 9 O at 2.82–3.45 Å
Rb ×4 at 0.8842 0.3694 0.0261; neighbours 1 O at 2.70 Å, 3 Si at 3.39–4.05 Å
Rb ×4 at 0.4887 0.5395 0.4337; neighbours 3 O at 2.80–3.01 Å, 4 Si at 3.65–3.79 Å
Rb ×4 at 0.0599 0.4879 0.5659; neighbours 3 O at 2.84–3.12 Å, 4 Si at 3.56–3.83 Å
Rb ×4 at 0.5916 0.3760 0.9673; neighbours 1 O at 2.70 Å, 4 Si at 3.49–4.11 Å
Rb ×4 at 0.6628 0.5555 0.1093; neighbours 4 O at 2.73–3.03 Å, 1 Si at 3.42 Å
Rb ×4 at 0.7941 0.0529 0.1144; neighbours 6 O at 2.90–3.48 Å, 3 Si at 3.76–3.92 Å
Rb ×4 at 0.1587 0.4814 0.1087; neighbours 4 O at 2.71–3.16 Å, 1 Si at 3.43 Å
Si ×4 at 0.1104 0.8942 0.1756; neighbours 4 O at 1.59–1.69 Å
Si ×4 at 0.2741 0.1805 0.8023; neighbours 4 O at 1.57–1.64 Å
Si ×4 at 0.0061 0.2375 0.1532; neighbours 4 O at 1.59–1.68 Å
Si ×4 at 0.4857 0.2927 0.3403; neighbours 4 O at 1.59–1.68 Å
Si ×4 at 0.6718 0.7218 0.5196; neighbours 3 Si at 2.40–2.45 Å, 6 Rb at 3.42–4.11 Å
Si ×4 at 0.7861 0.7720 0.7975; neighbours 4 O at 1.58–1.64 Å
Si ×4 at 0.6125 0.3557 0.6732; neighbours 4 O at 1.59–1.69 Å
Si ×4 at 0.7392 0.4798 0.4902; neighbours 3 Si at 2.41–2.43 Å, 6 Rb at 3.48–3.92 Å
Si ×4 at 0.1573 0.2057 0.9762; neighbours 3 Si at 2.41–2.45 Å, 5 Rb at 3.39–3.83 Å
Si ×4 at 0.7296 0.7443 0.9563; neighbours 3 Si at 2.40–2.44 Å, 7 Rb at 3.43–4.05 Å
O ×4 at 0.9889 0.2959 0.1046; neighbours 1 Si at 1.60 Å, 5 Rb at 2.70–3.48 Å
O ×4 at 0.7917 0.7559 0.1683; neighbours 1 Si at 1.57 Å, 5 Rb at 2.71–3.41 Å
O ×4 at 0.4770 0.9953 0.8399; neighbours 2 Si at 1.67 Å, 4 Rb at 3.01–3.37 Å
O ×4 at 0.2245 0.2761 0.2526; neighbours 2 Si at 1.64 Å, 4 Rb at 3.04–3.74 Å
O ×4 at 0.2022 0.4794 0.6992; neighbours 2 Si at 1.64–1.69 Å, 4 Rb at 2.98–3.50 Å
O ×4 at 0.5624 0.2374 0.3147; neighbours 1 Si at 1.59 Å, 5 Rb at 2.70–3.08 Å
O ×4 at 0.2993 0.2068 0.6841; neighbours 1 Si at 1.58 Å, 5 Rb at 2.72–3.16 Å
O ×4 at 0.7084 0.0256 0.1956; neighbours 2 Si at 1.64–1.69 Å, 4 Rb at 2.97–3.45 Å
O ×4 at 0.9142 0.2760 0.2886; neighbours 1 Si at 1.59 Å, 5 Rb at 2.82–3.09 Å
O ×4 at 0.8603 0.1985 0.8634; neighbours 1 Si at 1.60 Å, 5 Rb at 2.71–3.21 Å
O ×4 at 0.4075 0.7306 0.7913; neighbours 1 Si at 1.59 Å, 5 Rb at 2.83–3.08 Å
O ×4 at 0.9795 0.9732 0.8433; neighbours 2 Si at 1.67 Å, 4 Rb at 3.12–3.28 Å
O ×4 at 0.6302 0.2283 0.1308; neighbours 1 Si at 1.59 Å, 5 Rb at 2.73–3.38 Å
O ×4 at 0.8873 0.8138 0.3213; neighbours 2 Si at 1.63–1.68 Å, 4 Rb at 2.83–3.62 Å
O ×4 at 0.0718 0.7038 0.8225; neighbours 1 Si at 1.59 Å, 5 Rb at 2.65–3.17 Å
O ×4 at 0.5050 0.2251 0.3880; neighbours 1 Si at 1.60 Å, 5 Rb at 2.70–3.49 Å
O ×4 at 0.6217 0.7267 0.1869; neighbours 2 Si at 1.64–1.68 Å, 4 Rb at 3.02–3.74 Å
Volume 892.7 Å³ per formula unit, formation energy -8602 kJ/mol

---

Rb2Ta2Si2O11
Space group P4_122 (No. 91), 136 atoms in the conventional cell
Cell: a = 7.283 Å, c = 39.103 Å
Rb ×4 at 0.0387 0.0387 0.3750; neighbours 12 O at 2.86–3.68 Å
Rb ×8 at 0.0044 0.4546 0.0748; neighbours 14 O at 2.72–3.70 Å
Rb ×4 at 0.5000 0.3968 0.0000; neighbours 10 O at 2.91–3.43 Å
Ta ×8 at 0.2601 0.5004 0.1600; neighbours 6 O at 1.91–2.01 Å
Ta ×8 at 0.4985 0.2465 0.0923; neighbours 6 O at 1.90–2.04 Å
Si ×8 at 0.9997 0.2190 0.2089; neighbours 4 O at 1.60–1.63 Å
Si ×8 at 1.0000 0.2168 0.2909; neighbours 4 O at 1.61–1.63 Å
O ×8 at 0.3036 0.1853 0.0566; neighbours 1 Si at 1.61 Å, 1 Ta at 2.04 Å, 3 Rb at 3.02–3.68 Å
O ×8 at 0.3114 0.3108 0.1254; neighbours 2 Ta at 1.94–1.97 Å, 3 Rb at 3.16–3.46 Å
O ×8 at 0.9948 0.0010 0.1997; neighbours 2 Si at 1.63 Å, 2 Rb at 2.95–3.41 Å
O ×8 at 0.2419 0.0029 0.0000; neighbours 2 Si at 1.61 Å, 1 Rb at 3.43 Å
O ×8 at 0.6929 0.1853 0.0564; neighbours 1 Si at 1.61 Å, 1 Ta at 2.04 Å, 2 Rb at 3.03–3.08 Å
O ×4 at 0.6907 0.6907 0.3750; neighbours 2 Ta at 1.95 Å, 3 Rb at 3.19–3.58 Å
O ×8 at 0.4989 0.4956 0.0721; neighbours 2 Ta at 1.91–1.98 Å, 3 Rb at 2.91–3.70 Å
O ×4 at 0.3167 0.3167 0.3750; neighbours 2 Ta at 1.95 Å, 3 Rb at 2.86–3.44 Å
O ×8 at 0.4117 0.0830 0.2497; neighbours 1 O at 1.21 Å, 3 Rb at 3.13–3.34 Å
O ×8 at 0.1844 0.3040 0.1932; neighbours 1 Si at 1.60 Å, 1 Ta at 2.01 Å, 1 Rb at 3.53 Å
O ×8 at 0.0030 0.5048 0.1437; neighbours 2 Ta at 1.90–1.98 Å, 2 Rb at 2.72–3.41 Å
O ×8 at 0.1844 0.2996 0.3074; neighbours 1 Si at 1.61 Å, 1 Ta at 2.01 Å, 2 Rb at 3.42–3.46 Å
Volume 259.3 Å³ per formula unit, formation energy -4687 kJ/mol
Same arrangement of atoms: Rb2Nb2Si2O11

---

Rb2TiSi3O10
Space group P2_12_12_1 (No. 19), 64 atoms in the conventional cell
Cell: a = 7.181 Å, b = 9.889 Å, c = 12.911 Å
Rb ×4 at 0.6627 0.7989 0.3683; neighbours 11 O at 2.86–3.66 Å
Rb ×4 at 0.7241 0.9451 0.0857; neighbours 12 O at 2.83–3.74 Å
Ti ×4 at 0.7561 0.5462 0.7878; neighbours 6 O at 1.90–1.98 Å
Si ×4 at 0.0172 0.6747 0.1725; neighbours 4 O at 1.60–1.64 Å
Si ×4 at 0.5725 0.1465 0.3330; neighbours 4 O at 1.60–1.64 Å
Si ×4 at 0.7376 0.5338 0.0471; neighbours 4 O at 1.59–1.65 Å
O ×4 at 0.5696 0.3066 0.3141; neighbours 1 Si at 1.60 Å, 1 Ti at 1.95 Å, 2 Rb at 2.83–2.89 Å
O ×4 at 0.7300 0.5201 0.4322; neighbours 1 Si at 1.59 Å, 1 Ti at 1.98 Å, 2 Rb at 2.92–3.35 Å
O ×4 at 0.5299 0.6025 0.0588; neighbours 2 Si at 1.64 Å, 3 Rb at 2.92–3.68 Å
O ×4 at 0.5427 0.7915 0.5841; neighbours 3 Rb at 2.92–3.10 Å
O ×4 at 0.9113 0.6087 0.2696; neighbours 1 Si at 1.61 Å, 1 Ti at 1.96 Å, 2 Rb at 2.89–3.60 Å
O ×4 at 0.5213 0.5672 0.2618; neighbours 1 Si at 1.60 Å, 1 Ti at 1.98 Å, 3 Rb at 2.86–3.41 Å
O ×4 at 0.0542 0.8333 0.1882; neighbours 1 Si at 1.60 Å, 1 Ti at 1.90 Å, 2 Rb at 2.93–3.66 Å
O ×4 at 0.8886 0.6552 0.0696; neighbours 2 Si at 1.63 Å, 2 Rb at 3.11–3.29 Å
O ×4 at 0.2128 0.5943 0.1502; neighbours 2 Si at 1.64 Å, 3 Rb at 3.06–3.74 Å
O ×4 at 0.7461 0.5780 0.6382; neighbours 1 Si at 1.62 Å, 1 Ti at 1.96 Å, 1 Rb at 3.23 Å
Volume 229.2 Å³ per formula unit, formation energy -4176 kJ/mol

---

Rb2USi2O9
Space group P2_1/c (No. 14), 112 atoms in the conventional cell
Cell: a = 7.552 Å, b = 20.436 Å, c = 13.443 Å, β = 117.79 °
Rb ×4 at 0.6779 0.2506 0.6838; neighbours 9 O at 2.79–3.34 Å
Rb ×4 at 0.8674 0.4418 0.3662; neighbours 10 O at 2.89–3.66 Å
Rb ×4 at 0.3528 0.3099 0.3807; neighbours 10 O at 2.99–3.71 Å
Rb ×4 at 0.8162 0.5044 0.8372; neighbours 10 O at 2.93–3.46 Å
U ×4 at 0.9863 0.2550 0.5135; neighbours 6 O at 1.84–2.28 Å
U ×2 at 0.5000 0.5000 0.0000; neighbours 6 O at 1.84–2.26 Å
U ×2 at 0.5000 0.5000 0.5000; neighbours 6 O at 1.84–2.23 Å
Si ×4 at 0.3249 0.3803 0.6348; neighbours 4 O at 1.60–1.64 Å
Si ×4 at 0.1701 0.3691 0.8876; neighbours 4 O at 1.60–1.64 Å
Si ×4 at 0.9258 0.3945 0.6417; neighbours 4 O at 1.61–1.65 Å
Si ×4 at 0.5673 0.3582 0.8792; neighbours 4 O at 1.60–1.65 Å
O ×4 at 0.3526 0.1636 0.3714; neighbours 2 Si at 1.63 Å, 1 Rb at 2.99 Å
O ×4 at 0.0220 0.2136 0.6427; neighbours 1 U at 1.84 Å, 2 Rb at 2.99–3.04 Å
O ×4 at 0.4953 0.4517 0.3831; neighbours 1 U at 1.84 Å, 3 Rb at 2.93–3.09 Å
O ×4 at 0.1370 0.1752 0.4756; neighbours 1 Si at 1.60 Å, 1 U at 2.18 Å, 1 Rb at 3.71 Å
O ×4 at 0.9708 0.3657 0.7648; neighbours 2 Si at 1.64 Å, 2 Rb at 3.06–3.38 Å
O ×4 at 0.3531 0.4167 0.5374; neighbours 1 Si at 1.60 Å, 1 U at 2.21 Å, 2 Rb at 3.03–3.34 Å
O ×4 at 0.5251 0.3876 0.7560; neighbours 2 Si at 1.63 Å, 2 Rb at 3.08–3.34 Å
O ×4 at 0.6648 0.4171 0.9676; neighbours 1 Si at 1.61 Å, 1 U at 2.26 Å, 1 Rb at 3.07 Å
O ×4 at 0.2154 0.4441 0.9267; neighbours 1 Si at 1.61 Å, 1 U at 2.22 Å, 2 Rb at 2.94–3.46 Å
O ×4 at 0.6938 0.2083 0.4050; neighbours 1 Si at 1.60 Å, 1 U at 2.22 Å, 2 Rb at 3.04–3.20 Å
O ×4 at 0.5602 0.4665 0.1389; neighbours 1 U at 1.84 Å, 2 Rb at 2.89–3.06 Å
O ×4 at 0.8020 0.4616 0.6180; neighbours 1 Si at 1.61 Å, 1 U at 2.23 Å, 3 Rb at 3.03–3.66 Å
O ×4 at 0.8217 0.3375 0.5501; neighbours 1 Si at 1.61 Å, 1 U at 2.28 Å, 3 Rb at 3.06–3.40 Å
O ×4 at 0.9588 0.3016 0.3891; neighbours 1 U at 1.85 Å, 3 Rb at 2.79–3.03 Å
O ×4 at 0.1379 0.4158 0.6437; neighbours 2 Si at 1.64 Å, 2 Rb at 2.91–3.36 Å
O ×4 at 0.2814 0.3037 0.6078; neighbours 1 Si at 1.61 Å, 1 U at 2.22 Å, 2 Rb at 2.89–3.34 Å
O ×4 at 0.8430 0.3833 0.1576; neighbours 3 Rb at 2.97–3.43 Å
O ×4 at 0.3687 0.1374 0.6636; neighbours 3 Rb at 3.05–3.21 Å
Volume 229.4 Å³ per formula unit, formation energy -3601 kJ/mol

---

Rb2USi6O15
Space group C2/c (No. 15), 192 atoms in the conventional cell
Cell: a = 24.365 Å, b = 7.108 Å, c = 17.116 Å, β = 97.00 °
Rb ×8 at 0.8920 0.5476 0.7459; neighbours 10 O at 2.94–3.73 Å
Rb ×8 at 0.8480 0.5285 0.5042; neighbours 9 O at 2.85–3.51 Å
U ×8 at 0.8783 0.0374 0.6267; neighbours 6 O at 2.21–2.27 Å
Si ×8 at 0.9213 0.9585 0.3379; neighbours 4 O at 1.59–1.63 Å
Si ×8 at 0.9951 0.7540 0.5728; neighbours 4 O at 1.59–1.63 Å
Si ×8 at 0.8208 0.0314 0.4190; neighbours 4 O at 1.59–1.63 Å
Si ×8 at 0.9945 0.3411 0.6086; neighbours 4 O at 1.59–1.63 Å
Si ×8 at 0.7473 0.1576 0.6795; neighbours 4 O at 1.59–1.65 Å
Si ×8 at 0.7627 0.7483 0.6443; neighbours 4 O at 1.59–1.63 Å
O ×8 at 0.8247 0.7771 0.6268; neighbours 1 Si at 1.59 Å, 1 U at 2.27 Å, 2 Rb at 2.85–2.95 Å
O ×8 at 0.7297 0.9486 0.6433; neighbours 2 Si at 1.63 Å, 1 Rb at 2.97 Å
O ×8 at 0.5090 0.0625 0.6242; neighbours 2 Si at 1.63 Å, 2 Rb at 3.08–3.73 Å
O ×8 at 0.7695 0.8857 0.4236; neighbours 2 Si at 1.63 Å, 2 Rb at 3.31–3.37 Å
O ×8 at 0.6986 0.2924 0.6381; neighbours 2 Si at 1.62 Å, 2 Rb at 3.43–3.59 Å
O ×8 at 0.9340 0.2936 0.6292; neighbours 1 Si at 1.59 Å, 1 U at 2.27 Å, 2 Rb at 2.96–3.27 Å
O ×8 at 0.5439 0.7361 0.6646; neighbours 2 Si at 1.63 Å, 1 Rb at 3.02 Å
O ×8 at 0.8086 0.2127 0.6655; neighbours 1 Si at 1.59 Å, 1 U at 2.27 Å, 1 Rb at 3.32 Å
O ×8 at 0.8433 0.1090 0.5037; neighbours 1 Si at 1.59 Å, 1 U at 2.23 Å, 1 Rb at 2.98 Å
O ×8 at 0.7612 0.6443 0.7282; neighbours 2 Si at 1.62 Å, 1 Rb at 3.24 Å
O ×8 at 0.9072 0.9585 0.7516; neighbours 1 Si at 1.59 Å, 1 U at 2.24 Å, 1 Rb at 2.94 Å
O ×8 at 0.8658 0.9080 0.3781; neighbours 2 Si at 1.63 Å, 1 Rb at 3.51 Å
O ×8 at 0.5004 0.7944 0.5181; neighbours 2 Si at 1.61 Å
O ×8 at 0.9353 0.8297 0.5835; neighbours 1 Si at 1.59 Å, 1 U at 2.21 Å, 2 Rb at 3.20–3.68 Å
O ×8 at 0.5444 0.3966 0.6025; neighbours 2 Si at 1.60 Å
Volume 367.8 Å³ per formula unit, formation energy -7318 kJ/mol

---

Rb2V2Si8O21
Space group Pmc2_1 (No. 26), 66 atoms in the conventional cell
Cell: a = 10.936 Å, b = 10.269 Å, c = 8.717 Å
Rb ×2 at 0.5000 0.8922 0.3387; neighbours 12 O at 3.07–3.33 Å
Rb ×2 at 0.0000 0.3885 0.0592; neighbours 11 O at 2.83–3.66 Å
V ×2 at 0.0000 0.0401 0.0425; neighbours 5 O at 1.60–2.02 Å
V ×2 at 0.0000 0.7424 0.1264; neighbours 5 O at 1.60–2.03 Å
Si ×4 at 0.7358 0.1396 0.1722; neighbours 4 O at 1.57–1.65 Å
Si ×4 at 0.7414 0.6330 0.2115; neighbours 4 O at 1.58–1.64 Å
Si ×4 at 0.6363 0.4022 0.0377; neighbours 4 O at 1.60 Å
Si ×4 at 0.7406 0.8792 0.0317; neighbours 4 O at 1.60–1.63 Å
O ×2 at 0.0000 0.6549 0.9747; neighbours 1 V at 1.60 Å, 2 Rb at 2.83–3.65 Å
O ×4 at 0.7060 0.1281 0.3533; neighbours 2 Si at 1.60 Å, 1 Rb at 3.31 Å
O ×4 at 0.8780 0.6625 0.2588; neighbours 1 Si at 1.58 Å, 1 V at 1.95 Å, 2 Rb at 2.99–3.57 Å
O ×4 at 0.7349 0.5026 0.1053; neighbours 2 Si at 1.60–1.63 Å, 1 Rb at 3.15 Å
O ×4 at 0.6532 0.2588 0.1085; neighbours 2 Si at 1.61 Å, 1 Rb at 3.28 Å
O ×4 at 0.8845 0.8881 0.0665; neighbours 1 Si at 1.61 Å, 2 V at 2.02 Å
O ×2 at 0.5000 0.4519 0.0756; neighbours 2 Si at 1.61 Å
O ×4 at 0.6805 0.7552 0.1181; neighbours 2 Si at 1.62–1.64 Å, 1 Rb at 3.09 Å
O ×4 at 0.8754 0.1522 0.1305; neighbours 1 Si at 1.57 Å, 1 V at 1.94 Å, 1 Rb at 2.85 Å
O ×2 at 0.0000 0.0732 0.8629; neighbours 1 V at 1.60 Å, 1 Rb at 3.66 Å
O ×4 at 0.6719 0.0092 0.0965; neighbours 2 Si at 1.63–1.65 Å, 2 Rb at 3.07–3.10 Å
O ×4 at 0.6500 0.6102 0.3550; neighbours 2 Si at 1.61 Å, 1 Rb at 3.33 Å
Volume 489.4 Å³ per formula unit, formation energy -9552 kJ/mol